# Mg3G2 (Ia-3), G = P, As and Sb (computed, machine-learned potential, ±1.2 kcal/mol per atom)

compound: Mg3P2, Mg3As2, Mg3Sb2
a (Å): 11.959, 12.316, 13.228
volume per formula unit (Å³): 106.9, 116.8, 144.7
formation energy (kcal/mol): -95, -91, -58

* * *

# A3Os (P6_3/mmc), A = Tc, Ru, Rh and Cd (±0.05 eV per atom)

| compound | a (Å) | c (Å) | energy of formation (eV per formula unit) |
| --- | --- | --- | --- |
| Tc3Os | 5.473 | 4.351 | -0.23 |
| Ru3Os | 5.410 | 4.275 | -0.02 |
| Rh3Os | 5.398 | 4.332 | 0.28 |
| Cd3Os | 5.872 | 4.768 | 1.64 |

* * *

# X3Re (P6_3/mmc), X = Tc, Ru, Rh and Ag

- Tc3Re: a 5.488 Å, c 4.390 Å, X–Re distance 2.70 Å, formation energy from the elements 0.04 eV per formula unit
- Ru3Re: a 5.422 Å, c 4.294 Å, X–Re distance 2.65 Å, formation energy from the elements −0.29 eV per formula unit
- Rh3Re: a 5.414 Å, c 4.323 Å, X–Re distance 2.66 Å, formation energy from the elements −0.35 eV per formula unit
- Ag3Re: a 5.739 Å, c 4.584 Å, X–Re distance 2.82 Å, formation energy from the elements 3.60 eV per formula unit

* * *

# Mg4R23Rh7 (P6_3mc), R = La, Pr, Nd and Sm (±0.05 eV/atom)

compound    a (Å)   c (Å)   volume per formula unit (Å³)  R–Rh distance (Å)  formation energy from the elements (eV/atom)
Mg4La23Rh7  10.172  22.953  1028.4                        2.87               -0.357
Mg4Pr23Rh7  9.945   22.426  960.5                         2.82               -0.389
Mg4Nd23Rh7  9.899   22.310  946.7                         2.81               -0.392
Mg4Sm23Rh7  9.821   22.121  923.8                         2.80               -0.403